Crystal structures (calculated, machine-learned potential, ±0.07 eV/atom)

Er10NiSb5
Space group Pmc2_1 (No. 26), 32 atoms in the conventional cell
Cell: a = 9.019 Å, b = 7.810 Å, c = 11.683 Å
Er ×4 at 0.6849 0.9383 0.4333; neighbours 1 Ni at 2.85 Å, 4 Sb at 2.97–3.42 Å, 10 Er at 3.33–4.47 Å
Er ×4 at 0.2197 0.5683 0.5664; neighbours 1 Ni at 2.71 Å, 4 Sb at 3.12–3.41 Å, 10 Er at 3.36–4.10 Å
Er ×2 at 0.0000 0.0742 0.2280; neighbours 6 Sb at 3.02–3.40 Å, 12 Er at 3.47–4.54 Å
Er ×2 at 0.5000 0.4100 0.7907; neighbours 2 Ni at 2.69–3.80 Å, 4 Sb at 3.13–3.19 Å, 12 Er at 3.36–4.51 Å
Er ×2 at 0.0000 0.7662 0.0049; neighbours 5 Sb at 3.06–3.08 Å, 10 Er at 3.36–4.54 Å
Er ×2 at 0.5000 0.7031 0.0012; neighbours 1 Ni at 2.91 Å, 4 Sb at 3.09 Å, 10 Er at 3.35–4.54 Å
Er ×2 at 0.0000 0.5930 0.2852; neighbours 5 Sb at 2.97–3.20 Å, 12 Er at 3.47–4.51 Å
Er ×2 at 0.5000 0.8791 0.6976; neighbours 1 Ni at 2.69 Å, 4 Sb at 3.18–3.22 Å, 12 Er at 3.52–4.54 Å
Ni ×2 at 0.5000 0.6684 0.5153; neighbours 8 Er at 2.69–3.80 Å
Sb ×4 at 0.2413 0.3173 0.3280; neighbours 9 Er at 3.07–3.41 Å
Sb ×4 at 0.7415 0.1809 0.6734; neighbours 9 Er at 3.08–3.42 Å
Sb ×2 at 0.0000 0.8451 0.4751; neighbours 8 Er at 2.97–3.40 Å
Volume 411.5 Å³ per formula unit, formation energy -0.960 eV/atom

Dy3NiPd2
Space group P2_1/m (No. 11), 12 atoms in the conventional cell
Cell: a = 5.510 Å, b = 4.393 Å, c = 10.475 Å, β = 96.91 °
Dy ×2 at 0.5980 0.7500 0.2829; neighbours 2 Ni at 2.90 Å, 5 Pd at 2.91–3.05 Å, 10 Dy at 3.59–4.39 Å
Dy ×2 at 0.8858 0.7500 0.6238; neighbours 6 Pd at 2.87–2.98 Å, 1 Ni at 2.90 Å, 10 Dy at 3.63–4.39 Å
Dy ×2 at 0.7363 0.7500 0.9570; neighbours 4 Ni at 2.90–2.97 Å, 3 Pd at 2.90–2.94 Å, 10 Dy at 3.59–4.39 Å
Ni ×2 at 0.2210 0.7500 0.8599; neighbours 2 Pd at 2.76 Å, 7 Dy at 2.90–2.97 Å
Pd ×2 at 0.3531 0.7500 0.5287; neighbours 2 Pd at 2.84 Å, 7 Dy at 2.87–3.05 Å
Pd ×2 at 0.0781 0.7500 0.1908; neighbours 2 Ni at 2.76 Å, 7 Dy at 2.90–2.94 Å
Volume 125.9 Å³ per formula unit, formation energy -0.750 eV/atom

ThCd11
Space group Pm-3m (No. 221), 36 atoms in the conventional cell
Cell: a = 9.218 Å
Th ×3 at 0.0000 0.5000 0.5000; neighbours 20 Cd at 3.47–3.77 Å
Cd ×1 at 0.0000 0.0000 0.0000; neighbours 12 Cd at 3.05 Å
Cd ×8 at 0.6571 0.6571 0.3429; neighbours 9 Cd at 2.85–3.46 Å, 3 Th at 3.77 Å
Cd ×12 at 0.5000 0.8451 0.1549; neighbours 8 Cd at 2.85–2.93 Å, 2 Th at 3.49 Å
Cd ×12 at 0.0000 0.7660 0.2340; neighbours 11 Cd at 2.93–3.46 Å, 1 Th at 3.47 Å
Volume 261.1 Å³ per formula unit, formation energy -0.125 eV/atom

Ba2DyTaO6
Space group Fm-3m (No. 225), 40 atoms in the conventional cell
Cell: a = 8.434 Å
Ba ×8 at 0.2500 0.2500 0.2500; neighbours 12 O at 2.98 Å
Dy ×4 at 0.5000 0.0000 0.0000; neighbours 6 O at 2.23 Å
Ta ×4 at 0.0000 0.5000 0.5000; neighbours 6 O at 1.99 Å
O ×24 at 0.2357 0.5000 0.5000; neighbours 1 Ta at 1.99 Å, 1 Dy at 2.23 Å, 4 Ba at 2.98 Å
Volume 150.0 Å³ per formula unit, formation energy -3.527 eV/atom

MgTi2O4
Space group Cm (No. 8), 112 atoms in the conventional cell
Cell: a = 10.576 Å, b = 5.864 Å, c = 19.820 Å, β = 100.75 °
Mg ×2 at 0.6592 0.0000 0.9690; neighbours 4 O at 1.96–1.99 Å
Mg ×2 at 0.6184 0.5000 0.8768; neighbours 6 O at 2.05–2.12 Å
Mg ×2 at 0.4112 0.5000 0.7202; neighbours 4 O at 1.94–1.96 Å
Mg ×2 at 0.3881 0.0000 0.6275; neighbours 6 O at 2.06–2.10 Å
Mg ×2 at 0.6196 0.0000 0.3744; neighbours 6 O at 2.06–2.12 Å
Mg ×2 at 0.5034 0.0000 0.5013; neighbours 6 O at 2.06–2.11 Å
Mg ×2 at 0.3605 0.5000 0.1242; neighbours 6 O at 2.02–2.10 Å
Mg ×2 at 0.2402 0.5000 0.2478; neighbours 6 O at 2.06–2.11 Å
Ti ×4 at 0.8771 0.7414 0.8737; neighbours 6 O at 2.02–2.13 Å, 2 Ti at 2.79–2.83 Å
Ti ×2 at 0.7624 0.5000 0.7567; neighbours 6 O at 2.04–2.12 Å, 2 Ti at 2.79 Å
Ti ×2 at 0.6601 0.5000 0.4648; neighbours 4 O at 1.92–1.96 Å
Ti ×4 at 0.6361 0.2724 0.6267; neighbours 6 O at 1.96–2.15 Å, 1 Ti at 2.67 Å
Ti ×2 at 0.6043 0.0000 0.7795; neighbours 4 O at 1.83–1.86 Å
Ti ×2 at 0.3985 0.0000 0.2168; neighbours 4 O at 1.84 Å
Ti ×4 at 0.3728 0.7296 0.3758; neighbours 6 O at 1.97–2.20 Å, 1 Ti at 2.69 Å
Ti ×2 at 0.3467 0.5000 0.5385; neighbours 4 O at 1.90–1.97 Å
Ti ×4 at 0.1129 0.7695 0.1190; neighbours 6 O at 2.03–2.23 Å, 2 Ti at 2.70–2.74 Å
Ti ×2 at 0.5932 0.5000 0.2812; neighbours 4 O at 1.93–1.95 Å
Ti ×2 at 0.0020 0.0000 0.0026; neighbours 6 O at 2.03–2.11 Å, 2 Ti at 2.74 Å
Ti ×2 at 0.3447 0.0000 0.0274; neighbours 4 O at 1.83–1.86 Å
O ×4 at 0.5504 0.7370 0.9371; neighbours 2 Mg at 1.96–2.05 Å, 2 Ti at 2.02 Å
O ×2 at 0.4360 0.5000 0.8197; neighbours 2 Mg at 1.94–2.05 Å, 2 Ti at 2.02 Å
O ×2 at 0.8236 0.0000 0.9353; neighbours 1 Mg at 1.98 Å, 3 Ti at 2.09 Å
O ×2 at 0.4516 0.0000 0.8106; neighbours 4 Ti at 1.83–2.13 Å
O ×4 at 0.8069 0.7330 0.6856; neighbours 2 Ti at 1.96–2.08 Å, 2 Mg at 1.96–2.07 Å
O ×4 at 0.6938 0.7399 0.8150; neighbours 3 Ti at 1.86–2.07 Å, 1 Mg at 2.12 Å
O ×2 at 0.7057 0.5000 0.5639; neighbours 3 Ti at 1.93–2.05 Å, 1 Mg at 2.10 Å
O ×2 at 0.8064 0.5000 0.9319; neighbours 3 Ti at 1.86–2.05 Å, 1 Mg at 2.08 Å
O ×2 at 0.5788 0.5000 0.6918; neighbours 1 Mg at 1.96 Å, 3 Ti at 2.03–2.12 Å
O ×4 at 0.5470 0.2445 0.4311; neighbours 2 Ti at 1.96 Å, 2 Mg at 2.06–2.11 Å
O ×2 at 0.6825 0.0000 0.5641; neighbours 3 Ti at 1.90–2.14 Å, 1 Mg at 2.06 Å
O ×4 at 0.4603 0.2447 0.5687; neighbours 2 Ti at 1.94–2.00 Å, 2 Mg at 2.07 Å
O ×2 at 0.4334 0.0000 0.3118; neighbours 3 Ti at 1.85–2.20 Å, 1 Mg at 2.12 Å
O ×2 at 0.5719 0.0000 0.6848; neighbours 3 Ti at 1.84–2.15 Å, 1 Mg at 2.06 Å
O ×2 at 0.3243 0.0000 0.4366; neighbours 3 Ti at 1.92–2.11 Å, 1 Mg at 2.08 Å
O ×2 at 0.4267 0.5000 0.3082; neighbours 3 Ti at 1.93–2.05 Å, 1 Mg at 2.11 Å
O ×4 at 0.2985 0.7502 0.1856; neighbours 2 Ti at 1.84–2.16 Å, 2 Mg at 2.08 Å
O ×4 at 0.1981 0.7385 0.3170; neighbours 2 Ti at 1.95–1.99 Å, 2 Mg at 2.06 Å
O ×2 at 0.1783 0.5000 0.0705; neighbours 2 Mg at 1.99–2.02 Å, 2 Ti at 2.04 Å
O ×2 at 0.3027 0.5000 0.4375; neighbours 3 Ti at 1.97–2.05 Å, 1 Mg at 2.10 Å
O ×2 at 0.5538 0.0000 0.1865; neighbours 3 Ti at 1.85–2.23 Å, 1 Mg at 2.11 Å
O ×2 at 0.1920 0.0000 0.0587; neighbours 4 Ti at 1.83–2.11 Å
O ×4 at 0.4316 0.7380 0.0633; neighbours 3 Ti at 1.86–2.07 Å, 1 Mg at 2.08 Å
O ×2 at 0.5485 0.5000 0.1822; neighbours 3 Ti at 1.93–2.04 Å, 1 Mg at 2.10 Å
Volume 75.5 Å³ per formula unit, formation energy -3.055 eV/atom

Zr3Se
Space group P-1 (No. 2), 8 atoms in the conventional cell
Cell: a = 5.244 Å, b = 5.431 Å, c = 6.382 Å, α = 73.45 °, β = 87.55 °, γ = 73.88 °
Zr ×2 at 0.3015 0.8226 0.9312; neighbours 2 Se at 2.71–2.74 Å
Zr ×2 at 0.1637 0.3899 0.7362; neighbours 3 Se at 2.68–2.86 Å
Zr ×2 at 0.2395 0.9632 0.3785; neighbours 3 Se at 2.74–2.89 Å
Se ×2 at 0.6344 0.5666 0.6766; neighbours 8 Zr at 2.68–2.89 Å
Volume 83.6 Å³ per formula unit, formation energy -0.739 eV/atom